Relaxed crystal structure (calculated, from a machine-learned potential, ±0.03 eV per atom)

Mg2TaMoO6
Space group P2_1/m (No. 11), 20 atoms in the conventional cell
Cell: a = 5.251 Å, b = 7.606 Å, c = 5.365 Å, β = 91.02 °
Mg ×2 at 0.5092 0.7500 0.9641; neighbours 4 O at 1.99–2.19 Å
Mg ×2 at 0.9986 0.7500 0.4514; neighbours 4 O at 2.04–2.06 Å
Ta ×2 at 0.5000 0.0000 0.5000; neighbours 6 O at 1.95–2.06 Å
Mo ×2 at 0.0000 0.0000 0.0000; neighbours 6 O at 2.08–2.11 Å
O ×4 at 0.6587 0.4320 0.8162; neighbours 1 Ta at 1.95 Å, 1 Mg at 2.03 Å, 1 Mo at 2.10 Å
O ×4 at 0.1847 0.5666 0.6671; neighbours 1 Ta at 1.96 Å, 1 Mg at 2.05 Å, 1 Mo at 2.11 Å
O ×2 at 0.3710 0.2500 0.4253; neighbours 2 Ta at 2.06 Å, 2 Mg at 2.06–2.19 Å
O ×2 at 0.8679 0.7500 0.0909; neighbours 2 Mg at 1.99–2.04 Å, 2 Mo at 2.08 Å
Volume 107.1 Å³ per formula unit, formation energy -26.62 eV per formula unit